## Relaxed crystal structures (calculated, from a machine-learned potential, ±0.03 eV/atom)

Cu8O
Space group Cmmm (No. 65), 18 atoms in the conventional cell
Cell: a = 6.172 Å, b = 6.202 Å, c = 5.464 Å
Cu ×4 at 0.7918 0.0000 0.0000
Cu ×4 at 0.8117 0.0000 0.5000
Cu ×8 at 0.5000 0.2210 0.7730
O ×2 at 0.5000 0.0000 0.5000
Volume 104.6 Å³ per formula unit, formation energy -0.066 eV/atom

---

CuO2
Space group C2/m (No. 12), 12 atoms in the conventional cell
Cell: a = 10.470 Å, b = 3.008 Å, c = 3.852 Å, β = 99.99 °
Cu ×4 at 0.3282 0.5000 0.7888
O ×4 at 0.4606 0.0000 0.8422
O ×4 at 0.2009 0.0000 0.7260
Volume 29.9 Å³ per formula unit, formation energy -0.276 eV/atom

---

Cu9O13
Space group P1 (No. 1), 22 atoms in the conventional cell
Cell: a = 3.360 Å, b = 5.122 Å, c = 14.074 Å, α = 92.47 °, β = 94.64 °, γ = 106.14 °
Cu ×1 at 0.5029 0.9940 0.4992
Cu ×1 at 0.6227 0.3099 0.0519
Cu ×1 at 0.3028 0.7210 0.9529
Cu ×1 at 0.7750 0.5211 0.4135
Cu ×1 at 0.2365 0.4678 0.5850
Cu ×1 at 0.9767 0.8666 0.1197
Cu ×1 at 0.0310 0.1537 0.8813
Cu ×1 at 0.6671 0.0048 0.2837
Cu ×1 at 0.3566 0.9799 0.7186
O ×1 at 0.1222 0.0125 0.0020
O ×1 at 0.8800 0.7446 0.2345
O ×1 at 0.0766 0.2187 0.7584
O ×1 at 0.1519 0.5771 0.0683
O ×1 at 0.5078 0.4347 0.9250
O ×1 at 0.7491 0.1257 0.1617
O ×1 at 0.5107 0.9065 0.8485
O ×1 at 0.4552 0.2775 0.3224
O ×1 at 0.5681 0.7106 0.6757
O ×1 at 0.5170 0.7949 0.3866
O ×1 at 0.4827 0.1901 0.6121
O ×1 at 0.9660 0.2579 0.4731
O ×1 at 0.0415 0.7303 0.5257
Volume 231.4 Å³ per formula unit, formation energy -0.428 eV/atom


Cu2O3
Space group Fdd2 (No. 43), 40 atoms in the conventional cell
Cell: a = 9.564 Å, b = 11.803 Å, c = 3.473 Å
Cu ×16 at 0.6161 0.7027 0.0039; neighbours 4 O at 1.80–1.88 Å
O ×8 at 0.2500 0.7500 0.8313; neighbours 2 Cu at 1.80 Å
O ×16 at 0.4828 0.6680 0.6240; neighbours 3 Cu at 1.84–1.88 Å
Volume 49.0 Å³ per formula unit, formation energy -0.502 eV/atom

Cu3O4
Space group C2/c (No. 15), 28 atoms in the conventional cell
Cell: a = 8.821 Å, b = 7.432 Å, c = 5.970 Å, β = 130.51 °
Cu ×4 at 0.7500 0.7500 0.0000; neighbours 4 O at 1.86 Å
Cu ×4 at 0.5000 0.5000 0.5000; neighbours 6 O at 1.97 Å
Cu ×4 at 0.2500 0.2500 0.5000; neighbours 4 O at 1.91–1.94 Å
O ×8 at 0.3072 0.4946 0.0651; neighbours 4 Cu at 1.86–1.98 Å
O ×8 at 0.9212 0.2563 0.4191; neighbours 3 Cu at 1.86–1.98 Å
Volume 74.4 Å³ per formula unit, formation energy -0.515 eV/atom

CuO
Space group Cccm (No. 66), 8 atoms in the conventional cell
Cell: a = 4.044 Å, b = 4.101 Å, c = 5.150 Å
Cu ×4 at 0.7500 0.7500 0.5000; neighbours 4 O at 1.93 Å
O ×4 at 0.5000 0.5000 0.2500; neighbours 4 Cu at 1.93 Å
Volume 21.4 Å³ per formula unit, formation energy -0.804 eV/atom